## Relaxed crystal structures (calculated, ±5 kJ/mol per atom)

### LiVP2O7
Space group P1 (No. 1), 22 atoms in the conventional cell
Cell: a = 4.991 Å, b = 6.658 Å, c = 8.154 Å, α = 68.58 °, β = 87.23 °, γ = 87.29 °
Li ×1 at 0.7921 0.1817 0.4342; neighbours 4 O at 2.03–2.21 Å
Li ×1 at 0.2778 0.8200 0.9983; neighbours 4 O at 1.90–2.07 Å
V ×1 at 0.2402 0.2202 0.7273; neighbours 6 O at 1.92–2.06 Å
V ×1 at 0.7586 0.7949 0.2739; neighbours 6 O at 1.92–2.11 Å
P ×1 at 0.2846 0.4580 0.3058; neighbours 4 O at 1.51–1.60 Å
P ×1 at 0.2347 0.1153 0.1730; neighbours 4 O at 1.50–1.59 Å
P ×1 at 0.7170 0.5437 0.6888; neighbours 4 O at 1.50–1.59 Å
P ×1 at 0.7641 0.8891 0.8305; neighbours 4 O at 1.51–1.58 Å
O ×1 at 0.2899 0.3564 0.1556; neighbours 2 P at 1.59 Å
O ×1 at 0.2692 0.1148 0.9894; neighbours 1 P at 1.50 Å, 1 Li at 1.94 Å, 1 V at 2.00 Å
O ×1 at 0.1180 0.6648 0.2236; neighbours 1 P at 1.52 Å, 1 Li at 1.90 Å, 1 V at 2.04 Å
O ×1 at 0.0601 0.9298 0.7876; neighbours 1 P at 1.52 Å, 1 Li at 1.96 Å, 1 V at 2.05 Å
O ×1 at 0.4386 0.9676 0.2955; neighbours 1 P at 1.51 Å, 1 V at 1.96 Å
O ×1 at 0.9030 0.3505 0.7655; neighbours 1 P at 1.50 Å, 1 V at 1.92 Å
O ×1 at 0.6831 0.8580 0.0192; neighbours 1 P at 1.51 Å, 1 V at 2.01 Å, 1 Li at 2.07 Å
O ×1 at 0.8280 0.7091 0.5196; neighbours 1 P at 1.52 Å, 1 V at 1.92 Å
O ×1 at 0.9487 0.0716 0.2468; neighbours 1 P at 1.52 Å, 1 Li at 2.03 Å, 1 V at 2.05 Å
O ×1 at 0.1519 0.2967 0.4687; neighbours 1 P at 1.52 Å, 1 V at 2.05 Å, 1 Li at 2.06 Å
O ×1 at 0.5745 0.4975 0.3279; neighbours 1 P at 1.51 Å, 1 V at 2.11 Å, 1 Li at 2.21 Å
O ×1 at 0.7025 0.6580 0.8300; neighbours 2 P at 1.58 Å
O ×1 at 0.4337 0.4820 0.6774; neighbours 1 P at 1.51 Å, 1 V at 1.93 Å
O ×1 at 0.5865 0.0542 0.6954; neighbours 1 P at 1.52 Å, 1 V at 2.06 Å, 1 Li at 2.20 Å
Volume 125.9 Å³ per formula unit, formation energy -2742 kJ/mol

---

### Mn2OF3
Space group P1 (No. 1), 30 atoms in the conventional cell
Cell: a = 4.768 Å, b = 5.746 Å, c = 13.257 Å, α = 78.07 °, β = 89.18 °, γ = 88.94 °
Mn ×1 at 0.4885 0.5016 0.0013; neighbours 4 F at 2.08–2.21 Å, 2 O at 2.12–2.20 Å
Mn ×1 at 0.5097 0.2943 0.5989; neighbours 2 O at 1.89–1.93 Å, 4 F at 2.01–2.04 Å
Mn ×1 at 0.5380 0.6831 0.4013; neighbours 2 O at 1.83–1.89 Å, 4 F at 1.98–2.21 Å
Mn ×1 at 0.4983 0.9141 0.7873; neighbours 1 O at 1.80 Å, 5 F at 1.98–2.06 Å
Mn ×1 at 0.4830 0.1106 0.2030; neighbours 6 F at 2.02–2.12 Å
Mn ×1 at 0.9869 0.4014 0.8144; neighbours 1 O at 2.01 Å, 5 F at 2.07–2.19 Å
Mn ×1 at 0.0147 0.7759 0.5942; neighbours 4 F at 2.06–2.11 Å, 2 O at 2.19–2.33 Å
Mn ×1 at 0.9891 0.6223 0.1971; neighbours 2 O at 1.87–1.93 Å, 4 F at 1.98–2.13 Å
Mn ×1 at 0.9776 0.2254 0.3986; neighbours 5 F at 2.03–2.37 Å, 1 O at 2.05 Å
Mn ×1 at 0.9843 0.0003 0.0012; neighbours 2 O at 1.82–1.95 Å, 4 F at 2.02–2.10 Å
O ×1 at 0.8084 0.5495 0.3307; neighbours 3 Mn at 1.83–2.05 Å
O ×1 at 0.8035 0.2811 0.9528; neighbours 3 Mn at 1.82–2.12 Å
O ×1 at 0.6910 0.5759 0.5342; neighbours 3 Mn at 1.89–2.19 Å
O ×1 at 0.3347 0.9994 0.6631; neighbours 3 Mn at 1.80–2.33 Å
O ×1 at 0.1583 0.6988 0.0670; neighbours 3 Mn at 1.87–2.20 Å
F ×1 at 0.7940 0.9294 0.1438; neighbours 3 Mn at 1.98–2.05 Å
F ×1 at 0.8021 0.7256 0.7376; neighbours 3 Mn at 1.98–2.11 Å
F ×1 at 0.8076 0.0986 0.5428; neighbours 3 Mn at 2.02–2.08 Å
F ×1 at 0.6983 0.8294 0.9226; neighbours 3 Mn at 2.01–2.21 Å
F ×1 at 0.7141 0.2240 0.7360; neighbours 3 Mn at 2.04–2.08 Å
F ×1 at 0.6787 0.4356 0.1452; neighbours 3 Mn at 2.05–2.10 Å
F ×1 at 0.6889 0.0260 0.3426; neighbours 3 Mn at 2.05–2.10 Å
F ×1 at 0.3151 0.5965 0.8533; neighbours 3 Mn at 2.06–2.10 Å
F ×1 at 0.2814 0.1747 0.0621; neighbours 3 Mn at 2.02–2.14 Å
F ×1 at 0.3142 0.7735 0.2699; neighbours 3 Mn at 2.03–2.13 Å
F ×1 at 0.3117 0.3517 0.4633; neighbours 3 Mn at 2.01–2.21 Å
F ×1 at 0.2269 0.8614 0.4537; neighbours 3 Mn at 1.98–2.37 Å
F ×1 at 0.2162 0.4681 0.6676; neighbours 3 Mn at 2.02–2.19 Å
F ×1 at 0.2127 0.0668 0.8627; neighbours 3 Mn at 1.98–2.17 Å
F ×1 at 0.1722 0.3052 0.2519; neighbours 3 Mn at 2.01–2.11 Å
Volume 71.1 Å³ per formula unit, formation energy -1506 kJ/mol

---

### BaRe2N4
Space group Pa-3 (No. 205), 84 atoms in the conventional cell
Cell: a = 10.952 Å
Ba ×4 at 0.5000 0.5000 0.0000; neighbours 12 N at 3.02–3.69 Å
Ba ×8 at 0.1529 0.8471 0.3471; neighbours 9 N at 2.67–3.00 Å
Re ×24 at 0.4191 0.6693 0.3455; neighbours 4 N at 1.77–2.07 Å, 2 Re at 2.76 Å
N ×24 at 0.4017 0.7978 0.2491; neighbours 2 Re at 1.77–2.07 Å, 3 Ba at 2.98–3.69 Å
N ×24 at 0.4708 0.7258 0.5074; neighbours 2 Re at 1.90–1.96 Å, 2 Ba at 2.67–3.02 Å
Volume 109.5 Å³ per formula unit, formation energy -86 kJ/mol

---

### Ce2Fe2S5
Space group Cmc2_1 (No. 36), 36 atoms in the conventional cell
Cell: a = 3.919 Å, b = 16.326 Å, c = 11.082 Å
Ce ×4 at 0.5000 0.3814 0.3025; neighbours 9 S at 2.89–3.79 Å
Ce ×4 at 0.0000 0.1233 0.1839; neighbours 8 S at 2.90–3.00 Å
Fe ×4 at 0.5000 0.0860 0.4718; neighbours 5 S at 2.30–2.68 Å
Fe ×4 at 0.5000 0.3010 0.0023; neighbours 6 S at 2.45–2.69 Å
S ×4 at 0.5000 0.4618 0.0551; neighbours 3 Fe at 2.30–2.69 Å, 3 Ce at 3.00–3.79 Å
S ×4 at 0.5000 0.0107 0.2863; neighbours 1 Fe at 2.40 Å, 4 Ce at 2.89–2.92 Å
S ×4 at 0.5000 0.1509 0.9958; neighbours 1 Fe at 2.45 Å, 4 Ce at 2.90–2.95 Å
S ×4 at 0.5000 0.1984 0.6487; neighbours 3 Fe at 2.54–2.68 Å, 3 Ce at 2.91–2.94 Å
S ×4 at 0.5000 0.2022 0.3450; neighbours 3 Fe at 2.36–2.62 Å, 3 Ce at 2.95–2.96 Å
Volume 177.3 Å³ per formula unit, formation energy -1368 kJ/mol

---

### CoEuO3
Space group Pm-3m (No. 221), 5 atoms in the conventional cell
Cell: a = 3.711 Å
Eu ×1 at 0.5000 0.5000 0.5000; neighbours 12 O at 2.62 Å
Co ×1 at 0.0000 0.0000 0.0000; neighbours 6 O at 1.86 Å
O ×3 at 0.5000 0.0000 0.0000; neighbours 2 Co at 1.86 Å, 4 Eu at 2.62 Å
Volume 51.1 Å³ per formula unit, formation energy -1073 kJ/mol

---

### La2Ge3O9
Space group P-1 (No. 2), 28 atoms in the conventional cell
Cell: a = 5.709 Å, b = 7.685 Å, c = 8.796 Å, α = 108.26 °, β = 108.28 °, γ = 91.37 °
La ×2 at 0.8691 0.7992 0.7835; neighbours 9 O at 2.34–2.78 Å
La ×2 at 0.1916 0.8179 0.4165; neighbours 10 O at 2.37–3.39 Å
Ge ×2 at 0.7623 0.4873 0.9982; neighbours 6 O at 1.85–2.00 Å, 1 Ge at 2.71 Å
Ge ×2 at 0.5724 0.9262 0.1457; neighbours 5 O at 1.78–1.93 Å
Ge ×2 at 0.6614 0.5175 0.3384; neighbours 4 O at 1.71–1.77 Å
O ×2 at 0.7076 0.0074 0.9999; neighbours 2 Ge at 1.90–1.93 Å, 2 La at 2.51–2.62 Å
O ×2 at 0.0113 0.6756 0.0460; neighbours 2 Ge at 1.85 Å, 2 La at 2.67–2.91 Å
O ×2 at 0.5321 0.6724 0.0459; neighbours 3 Ge at 1.85–2.00 Å
O ×2 at 0.8671 0.4847 0.2207; neighbours 2 Ge at 1.77–1.86 Å, 2 La at 2.68–2.82 Å
O ×2 at 0.6048 0.3234 0.3833; neighbours 1 Ge at 1.71 Å, 2 La at 2.37–2.62 Å
O ×2 at 0.8776 0.9895 0.2998; neighbours 1 Ge at 1.78 Å, 3 La at 2.41–2.63 Å
O ×2 at 0.3507 0.5355 0.2306; neighbours 2 Ge at 1.76–1.86 Å, 2 La at 2.65–2.78 Å
O ×2 at 0.5769 0.0277 0.6960; neighbours 1 Ge at 1.80 Å, 3 La at 2.37–2.73 Å
O ×2 at 0.8142 0.7207 0.4945; neighbours 1 Ge at 1.71 Å, 3 La at 2.34–3.39 Å
Volume 172.4 Å³ per formula unit, formation energy -3698 kJ/mol

---

## Crystal structures of Li2VP5O15 (±15 kJ/mol)

A) P2_1/m, 283.6 Å³ per formula unit, energy above the lowest 0.0 kJ/mol
   Li: 4 O at 1.89–2.34 Å
   V: 6 O at 1.94–2.08 Å
   P: 4 O at 1.46–1.61 Å
   O: 1 to 2 P at 1.46–1.61 Å, 0 to 1 V at 1.94–2.08 Å, 0 to 2 Li at 1.89–2.34 Å

B) P2/c, 342.2 Å³ per formula unit, energy above the lowest 15.5 kJ/mol
   Li: 3 O at 1.85–1.93 Å
   V: 6 O at 1.98–2.02 Å
   P: 4 O at 1.48–1.60 Å
   O: 1 to 2 P at 1.48–1.60 Å, 0 to 1 V at 1.98–2.02 Å, 0 to 2 Li at 1.85–1.93 Å

---

## Crystal structures of Li3V3P8O29 (±30 kJ/mol)

1) P1, 558.7 Å³ per formula unit, relative energy 38.5 kJ/mol
   Li: 4 to 5 O at 1.83–2.34 Å
   V: 6 O at 1.73–2.05 Å
   P: 4 O at 1.45–1.62 Å
   O: 1 to 2 P at 1.45–1.62 Å, 0 to 2 Li at 1.83–2.34 Å, 0 to 1 V at 1.73–2.05 Å

2) P1, 550.4 Å³ per formula unit, relative energy 0.0 kJ/mol
   Li: 4 O at 1.83–2.41 Å
   V: 6 O at 1.76–2.00 Å
   P: 4 O at 1.46–1.61 Å
   O: 1 to 2 P at 1.46–1.61 Å, 0 to 2 Li at 1.83–2.41 Å, 0 to 1 V at 1.76–2.00 Å

3) P1, 549.3 Å³ per formula unit, relative energy 42.3 kJ/mol
   Li: 4 O at 1.85–2.33 Å
   V: 6 O at 1.73–2.02 Å
   P: 4 O at 1.45–1.61 Å
   O: 1 to 2 P at 1.45–1.61 Å, 0 to 2 Li at 1.85–2.33 Å, 0 to 1 V at 1.73–2.02 Å

---

## Relaxed crystal structures (±0.05 eV/atom)

Li4V3P8O29
Space group P1 (No. 1), 88 atoms in the conventional cell
Cell: a = 9.578 Å, b = 9.582 Å, c = 14.202 Å, α = 87.08 °, β = 88.02 °, γ = 60.21 °
Li: neighbours 3 to 4 O at 1.81–2.37 Å
V: neighbours 6 O at 1.71–2.11 Å
P: neighbours 4 O at 1.45–1.67 Å
O: neighbours 1 to 2 P at 1.45–1.67 Å, 0 to 2 Li at 1.81–2.37 Å, 0 to 1 V at 1.71–2.11 Å
Volume 564.8 Å³ per formula unit, formation energy -2.411 eV/atom

RhN2
Space group Pnnm (No. 58), 6 atoms in the conventional cell
Cell: a = 4.014 Å, b = 4.840 Å, c = 2.788 Å
Rh ×2 at 0.5000 0.5000 0.0000
N ×4 at 0.3758 0.9120 0.0000
Volume 27.1 Å³ per formula unit, formation energy 0.449 eV/atom

MgLa5
Space group R32 (No. 155), 18 atoms in the conventional cell
Cell: a = 6.411 Å, c = 17.639 Å
La ×9 at 0.6667 0.9782 0.3333
La ×6 at 0.3333 0.6667 0.5041
Mg ×3 at 0.0000 0.0000 0.5000
Volume 209.3 Å³ per formula unit, formation energy 0.001 eV/atom
Same arrangement of atoms: MgSm5, Ti5Si, MgNd5